Crystal structures (calculated, from a machine-learned potential, ±1.2 kcal/mol per atom)

### CaH2CClO3
Space group C2/m (No. 12), 32 atoms in the conventional cell
Cell: a = 9.743 Å, b = 7.324 Å, c = 6.891 Å, β = 130.92 °
Ca ×4 at 0.6365 0.5000 0.3883
H ×8 at 0.9102 0.2713 0.9732
C ×4 at 0.0000 0.6059 0.5000
Cl ×4 at 0.7640 0.0000 0.1202
O ×8 at 0.8889 0.6822 0.5085
O ×4 at 0.5000 0.6889 0.0000
Volume 92.9 Å³ per formula unit, formation energy -346 kcal/mol

### KCaCoC6S6O10
Space group P2_12_12_1 (No. 19), 100 atoms in the conventional cell
Cell: a = 11.089 Å, b = 11.380 Å, c = 13.115 Å
K ×4 at 0.5665 0.9080 0.2213
Ca ×4 at 0.7514 0.8830 0.9657
Co ×4 at 0.2405 0.9213 0.4621
C ×4 at 0.4692 0.0749 0.4084
C ×4 at 0.0360 0.0819 0.4933
C ×4 at 0.4891 0.0365 0.5187
C ×4 at 0.0655 0.9937 0.4308
C ×4 at 0.2907 0.6481 0.4481
C ×4 at 0.2199 0.6640 0.5472
S ×4 at 0.3351 0.0404 0.3512
S ×4 at 0.1723 0.0753 0.5651
S ×4 at 0.3954 0.9342 0.5701
S ×4 at 0.0856 0.8963 0.3421
S ×4 at 0.3291 0.7695 0.3802
S ×4 at 0.1580 0.7964 0.5741
O ×4 at 0.5542 0.1244 0.3648
O ×4 at 0.9455 0.1492 0.5111
O ×4 at 0.5790 0.0748 0.5631
O ×4 at 0.8019 0.7924 0.2086
O ×4 at 0.3160 0.5460 0.4230
O ×4 at 0.2075 0.5756 0.6024
O ×4 at 0.3898 0.7691 0.7901
O ×4 at 0.6466 0.8538 0.7904
O ×4 at 0.2564 0.8135 0.0496
O ×4 at 0.6188 0.9327 0.7332
Volume 413.8 Å³ per formula unit, formation energy -367 kcal/mol

### Ca2CoCN2O2
Space group Pm (No. 6), 8 atoms in the conventional cell
Cell: a = 4.702 Å, b = 3.383 Å, c = 6.787 Å, β = 94.36 °
Ca ×1 at 0.6084 0.5000 0.6688
Ca ×1 at 0.4683 0.5000 0.2032
Co ×1 at 0.0436 0.0000 0.4619
C ×1 at 0.8881 0.0000 0.0429
N ×1 at 0.6608 0.0000 0.9407
N ×1 at 0.1023 0.0000 0.1578
O ×1 at 0.1190 0.5000 0.5946
O ×1 at 0.6093 0.0000 0.4302
Volume 107.7 Å³ per formula unit, formation energy -276 kcal/mol

### Ca2CuCN2O2
Space group P4/mmm (No. 123), 8 atoms in the conventional cell
Cell: a = 3.727 Å, c = 7.722 Å
Ca ×2 at 0.5000 0.5000 0.7011
Cu ×1 at 0.0000 0.0000 0.5000
C ×1 at 0.0000 0.0000 0.0000
N ×2 at 0.0000 0.0000 0.8396
O ×2 at 0.0000 0.5000 0.5000
Volume 107.2 Å³ per formula unit, formation energy -254 kcal/mol

### Ca2CuCO5
Space group Pm (No. 6), 9 atoms in the conventional cell
Cell: a = 3.784 Å, b = 7.235 Å, c = 3.839 Å, β = 91.30 °
Ca ×2 at 0.4516 0.7126 0.5125
Cu ×1 at 0.9555 0.5000 0.0023
C ×1 at 0.0542 0.0000 0.9853
O ×1 at 0.9552 0.5000 0.4988
O ×1 at 0.4556 0.5000 0.0067
O ×2 at 0.9415 0.8457 0.8595
O ×1 at 0.2926 0.0000 0.2304
Volume 105.1 Å³ per formula unit, formation energy -472 kcal/mol

### Li6Ca3MnC6O18F2
Space group P1 (No. 1), 36 atoms in the conventional cell
Cell: a = 6.536 Å, b = 7.667 Å, c = 8.706 Å, α = 63.90 °, β = 84.94 °, γ = 76.03 °
Li ×1 at 0.4585 0.1864 0.3434
Li ×1 at 0.3028 0.1830 0.7816
Li ×1 at 0.8257 0.1510 0.7921
Li ×1 at 0.9481 0.5381 0.6477
Li ×1 at 0.3230 0.9461 0.2005
Li ×1 at 0.8388 0.9561 0.2082
Ca ×1 at 0.9688 0.2530 0.3679
Ca ×1 at 0.1732 0.6819 0.0429
Ca ×1 at 0.6674 0.7288 0.9496
Mn ×1 at 0.4664 0.6069 0.6364
C ×1 at 0.0030 0.3100 0.0022
C ×1 at 0.1962 0.5489 0.4003
C ×1 at 0.6807 0.5832 0.3751
C ×1 at 0.5025 0.3114 0.0008
C ×1 at 0.2072 0.9515 0.6312
C ×1 at 0.6979 0.9383 0.5973
O ×1 at 0.0178 0.1512 0.1440
O ×1 at 0.4985 0.1506 0.1345
O ×1 at 0.7440 0.0322 0.4405
O ×1 at 0.0857 0.0894 0.6620
O ×1 at 0.6231 0.0299 0.6890
O ×1 at 0.5021 0.4711 0.0154
O ×1 at 0.2464 0.4241 0.3324
O ×1 at 0.9946 0.3042 0.8593
O ×1 at 0.7370 0.5562 0.2422
O ×1 at 0.2348 0.4897 0.5600
O ×1 at 0.7711 0.4548 0.5213
O ×1 at 0.5076 0.3160 0.8500
O ×1 at 0.1057 0.7285 0.3050
O ×1 at 0.5366 0.7308 0.3695
O ×1 at 0.9966 0.4759 0.0093
O ×1 at 0.2583 0.7724 0.7495
O ×1 at 0.7276 0.7446 0.6678
O ×1 at 0.2773 0.9896 0.4798
F ×1 at 0.8632 0.9068 0.9956
F ×1 at 0.3606 0.9079 0.9950
Volume 380.1 Å³ per formula unit, formation energy -1938 kcal/mol